## Crystal structures of In2Br3 (calculated, ±3 kJ/mol)

1) P2_1, 165.8 Å³ per formula unit, relative energy 0.0 kJ/mol
   In: 3 to 8 Br at 2.53–3.65 Å, 0 to 1 In at 2.69–2.71 Å
   Br: 2 to 5 In at 2.53–3.65 Å
2) P2_12_12_1, 166.8 Å³ per formula unit, relative energy 0.5 kJ/mol
   In: 3 to 8 Br at 2.53–3.62 Å, 0 to 1 In at 2.69–2.71 Å
   Br: 2 to 5 In at 2.53–3.62 Å

* * *

## Crystal structures of In2Ge2O7 (±1.7 kcal/mol)

a) Fd-3m, 113.0 Å³ per formula unit, energy above the lowest 0.0 kcal/mol; a = 9.670 Å; origin choice 2
   In (0.000, 0.250, 0.750): 8 O at 2.09–2.38 Å
   Ge (0.000, 0.250, 0.250): 6 O at 1.87 Å
   O (0.625, 0.625, 0.625): 4 In at 2.09 Å
   O (0.875, 0.375, 0.579): 2 Ge at 1.87 Å, 2 In at 2.38 Å
b) C2/m, 139.9 Å³ per formula unit, energy above the lowest 0.6 kcal/mol; a = 6.659 Å, b = 8.757 Å, c = 4.916 Å, β = 102.5 °
   In (0.500, 0.193, 0.500): 6 O at 2.11–2.22 Å
   Ge (0.234, 0.000, 0.907): 4 O at 1.72–1.75 Å
   O (0.760, 0.834, 0.289): 1 Ge at 1.75 Å, 2 In at 2.11–2.22 Å
   O (0.000, 0.000, 0.000): 2 Ge at 1.72 Å
   O (0.590, 0.000, 0.773): 1 Ge at 1.74 Å, 2 In at 2.16 Å

* * *

## Crystal structures of In2S3 (±0.8 kcal/mol)

A) P1, 117.4 Å³ per formula unit, relative energy 9.3 kcal/mol; a = 7.354 Å, b = 7.746 Å, c = 9.364 Å, α = 89.8 °, β = 89.9 °, γ = 61.7 °
   In: 4 to 6 S at 2.37–3.07 Å
   S: 2 to 4 In at 2.37–3.07 Å
B) Imm2, 126.3 Å³ per formula unit, relative energy 4.7 kcal/mol; a = 3.918 Å, b = 11.872 Å, c = 5.430 Å
   In: 4 S at 2.38–2.50 Å
   S: 2 to 3 In at 2.38–2.50 Å
C) I4_1/amd, 116.1 Å³ per formula unit, relative energy 0.0 kcal/mol; a = 7.588 Å, c = 32.248 Å
   In: 4 to 6 S at 2.46–2.68 Å
   S: 3 to 4 In at 2.46–2.68 Å
D) R-3c, 108.0 Å³ per formula unit, relative energy 1.8 kcal/mol; a = 6.544 Å, c = 17.478 Å
   In: 6 S at 2.54–2.69 Å
   S: 4 In at 2.54–2.69 Å
E) Cc, 126.2 Å³ per formula unit, relative energy 4.7 kcal/mol; a = 6.785 Å, b = 11.676 Å, c = 6.760 Å, β = 109.5 °
   In: 4 S at 2.39–2.51 Å
   S: 2 to 3 In at 2.39–2.51 Å